## Crystal structures of CaMg6HfO8 (computed, from a machine-learned potential, ±7 meV/atom)

a) P4/mmm, 165.0 Å³ per formula unit, relative energy 0 meV/atom
   Ca: 6 O at 2.17–2.33 Å
   Hf: 6 O at 2.17–2.29 Å
   Mg: 6 O at 2.03–2.30 Å
   O: 2 to 6 Mg at 2.03–2.30 Å, 0 to 2 Ca at 2.17–2.33 Å, 0 to 2 Hf at 2.17–2.29 Å

b) P4/mmm, 169.0 Å³ per formula unit, relative energy 60 meV/atom
   Ca: 6 O at 2.19–2.23 Å
   Hf: 6 O at 2.18 Å
   Mg: 6 O at 2.18–2.23 Å
   O: 0 to 2 Hf at 2.18 Å, 4 to 6 Mg at 2.18–2.23 Å, 0 to 2 Ca at 2.19–2.23 Å

* * *

## Crystal structures of CaMg6La (±1.2 kcal/mol)

1) Amm2, 217.3 Å³ per formula unit, energy above the lowest 0.0 kcal/mol; a = 5.211 Å, b = 7.273 Å, c = 11.470 Å
   Ca (0.000, 0.500, 0.607): 12 Mg at 3.38–3.65 Å, 2 La at 4.19 Å
   La (0.500, 0.500, 0.894): 12 Mg at 3.36–3.64 Å, 2 Ca at 4.19 Å
   Mg (0.000, 0.219, 0.842): 7 Mg at 3.16–3.43 Å, 2 La at 3.36 Å, 2 Ca at 3.38–3.43 Å
   Mg (0.000, 0.500, 0.082): 8 Mg at 3.16–3.43 Å, 2 La at 3.39 Å, 2 Ca at 3.65 Å
   Mg (0.500, 0.287, 0.160): 7 Mg at 3.10–3.50 Å, 2 Ca at 3.39 Å, 2 La at 3.40–3.43 Å
   Mg (0.500, 0.500, 0.414): 8 Mg at 3.16–3.50 Å, 2 Ca at 3.42 Å, 2 La at 3.64 Å

2) P4/mmm, 218.8 Å³ per formula unit, energy above the lowest 4.0 kcal/mol; a = 6.764 Å, c = 4.781 Å
   Ca (0.500, 0.500, 0.500): 12 Mg at 3.38 Å, 4 La at 4.78 Å
   La (0.000, 0.000, 0.500): 12 Mg at 3.37 Å, 2 La at 4.78 Å, 4 Ca at 4.78 Å
   Mg (0.500, 0.000, 0.500): 8 Mg at 3.38 Å, 2 Ca at 3.38 Å, 2 La at 3.38 Å
   Mg (0.249, 0.249, 0.000): 8 Mg at 3.36–3.40 Å, 2 La at 3.37 Å, 2 Ca at 3.39 Å

* * *

## Crystal structures of CaMg6MnO8 (±2 kcal/mol)

A) P4/mmm, 161.7 Å³ per formula unit, relative energy 7.4 kcal/mol; a = 4.334 Å, c = 8.609 Å
   Ca: 6 O at 2.17–2.22 Å
   Mg: 6 O at 2.11–2.19 Å
   Mn: 6 O at 2.08–2.17 Å
   O: 0 to 2 Mn at 2.08–2.17 Å, 4 to 6 Mg at 2.11–2.19 Å, 0 to 2 Ca at 2.17–2.22 Å
B) P4/mmm, 161.1 Å³ per formula unit, relative energy 0.0 kcal/mol; a = 4.329 Å, c = 8.595 Å
   Ca: 6 O at 2.16–2.28 Å
   Mg: 6 O at 2.02–2.23 Å
   Mn: 6 O at 2.16–2.22 Å
   O: 2 to 6 Mg at 2.02–2.23 Å, 0 to 2 Ca at 2.16–2.28 Å, 0 to 2 Mn at 2.16–2.22 Å

* * *

## Crystal structures of CaMg6Mo (±1.2 kcal/mol)

A) P4/mmm, 176.3 Å³ per formula unit, energy above the lowest 0.0 kcal/mol
   Ca: 12 Mg at 3.19–3.30 Å, 2 Ca at 4.33 Å
   Mg: 8 Mg at 3.14 Å, 2 Mo at 3.19 Å, 2 Ca at 3.19 Å
   Mg: 8 Mg at 2.86–3.52 Å, 2 Mo at 2.96 Å, 2 Ca at 3.30 Å
   Mo: 12 Mg at 2.96–3.19 Å
B) Amm2, 179.4 Å³ per formula unit, energy above the lowest 20.4 kcal/mol
   Ca: 10 Mg at 3.07–3.32 Å, 2 Mo at 3.18 Å
   Mg: 8 Mg at 2.92–3.50 Å, 2 Mo at 3.02 Å, 2 Ca at 3.07–3.32 Å
   Mg: 10 Mg at 3.12–3.20 Å, 2 Ca at 3.21 Å
   Mg: 2 Mo at 3.05–3.34 Å, 8 Mg at 3.08–3.34 Å, 2 Ca at 3.18 Å
   Mg: 10 Mg at 3.14–3.24 Å, 2 Mo at 3.21 Å
   Mo: 10 Mg at 3.02–3.34 Å, 2 Ca at 3.18 Å